Crystal structure (calculated, from a machine-learned potential, ±0.7 kcal/mol per atom)

### CaAlSiO4F
Space group C2/c (No. 15), 32 atoms in the conventional cell
Cell: a = 6.418 Å, b = 8.480 Å, c = 6.884 Å, β = 114.73 °
Ca ×4 at 0.0000 0.8352 0.7500; neighbours 1 F at 2.27 Å, 6 O at 2.33–2.55 Å
Al ×4 at 0.0000 0.5000 0.5000; neighbours 2 F at 1.81 Å, 4 O at 1.87–1.90 Å
Si ×4 at 0.0000 0.1856 0.7500; neighbours 4 O at 1.63 Å
O ×8 at 0.9013 0.2947 0.8888; neighbours 1 Si at 1.64 Å, 1 Al at 1.90 Å, 2 Ca at 2.37–2.55 Å
O ×8 at 0.6958 0.5659 0.9085; neighbours 1 Si at 1.63 Å, 1 Al at 1.87 Å, 1 Ca at 2.33 Å
F ×4 at 0.0000 0.5675 0.7500; neighbours 2 Al at 1.81 Å, 1 Ca at 2.27 Å
Volume 85.1 Å³ per formula unit, formation energy −658 kcal/mol